Mixtures of solids and their lowest-energy products at 0 K (calculated, machine-learned potential)

2 Na2Se + P2Se5 ⟶ Se + 2 Na2PSe3
Formation energies (kcal/mol): Na2Se -88; P2Se5 -6; Se 0; Na2PSe3 -117.
ΔE = 1×(0) + 2×(-117) − 2×(-88) − 1×(-6) = -52 ± 11 kcal/mol

BaO + PbO2 ⟶ BaPbO3
Formation energies (kcal/mol): BaO -132; PbO2 -65; BaPbO3 -226.
ΔE = 1×(-226) − 1×(-132) − 1×(-65) = -29 ± 1.9 kcal/mol

2 Dy2Te3 + 15 Pt ⟶ 4 DyPt3 + 3 PtTe2
Formation energies (kcal/mol): Dy2Te3 -190.6; Pt 0.0; DyPt3 -92.5; PtTe2 -27.2.
ΔE = 4×(-92.5) + 3×(-27.2) − 2×(-190.6) − 15×(0.0) ≈ -70 ± 20 kcal/mol

Zn3N2 + NdN: no products of lower energy found

CsF + In: no products of lower energy found

In2S3 + 2 La ⟶ 2 In + La2S3
Formation energies (kcal/mol): In2S3 -85; La 0; In 0; La2S3 -287.
ΔE = 2×(0) + 1×(-287) − 1×(-85) − 2×(0) = -202 ± 6 kcal/mol

2 UTe3 + 3 Ni → Ni3Te2 + 2 UTe2
Formation energies (eV): UTe3 -3.385; Ni 0.000; Ni3Te2 -1.331; UTe2 -3.219.
ΔE = 1×(-1.331) + 2×(-3.219) − 2×(-3.385) − 3×(0.000) ≈ -1.00 ± 0.4 eV

Sc2Se3 + Ga: no products of lower energy found

TlI3 + BI3: no products of lower energy found
Tl2O3 + 2 Eu = 2 Tl + Eu2O3   -1258 ± 13 kJ/mol
Er2S3 + Tl2S = 2 TlErS2   -55 ± 18 kJ/mol
GeO2 + Tl2O3: no products of lower energy found
TcI4 + ScI3: no products of lower energy found
HgBr2 + CeBr3: no products of lower energy found